## Relaxed crystal structures (calculated, ±0.03 eV/atom)

### AlVO3
Space group P1 (No. 1), 40 atoms in the conventional cell
Cell: a = 5.662 Å, b = 5.721 Å, c = 12.718 Å, α = 101.71 °, β = 102.82 °, γ = 90.04 °
Al ×1 at 0.2488 0.9930 0.9916; neighbours 4 O at 1.76–1.79 Å
Al ×1 at 0.7144 0.7089 0.9150; neighbours 6 O at 1.83–1.96 Å
Al ×1 at 0.7144 0.2108 0.9168; neighbours 6 O at 1.85–1.97 Å
Al ×1 at 0.3880 0.3872 0.7517; neighbours 6 O at 1.91–2.01 Å
Al ×1 at 0.0382 0.5301 0.5841; neighbours 6 O at 1.87–1.99 Å
Al ×1 at 0.7144 0.7005 0.4141; neighbours 6 O at 1.94–1.99 Å
Al ×1 at 0.3666 0.8693 0.2485; neighbours 6 O at 1.84–1.96 Å
Al ×1 at 0.8305 0.0713 0.1692; neighbours 4 O at 1.77–1.80 Å
V ×1 at 0.8885 0.8872 0.7397; neighbours 6 O at 2.03–2.20 Å, 2 V at 2.45–2.63 Å
V ×1 at 0.3520 0.8812 0.7375; neighbours 6 O at 1.78–2.19 Å, 2 V at 2.55–2.63 Å
V ×1 at 0.0307 0.0373 0.5965; neighbours 6 O at 1.89–2.08 Å, 3 V at 2.45–2.84 Å
V ×1 at 0.2164 0.1974 0.4254; neighbours 6 O at 2.05–2.11 Å, 2 V at 2.83 Å
V ×1 at 0.7157 0.2010 0.4225; neighbours 6 O at 1.88–2.13 Å, 3 V at 2.83 Å
V ×1 at 0.3619 0.3736 0.2467; neighbours 6 O at 1.87–2.05 Å, 2 V at 2.78–2.81 Å
V ×1 at 0.0423 0.5361 0.0796; neighbours 6 O at 1.85–2.05 Å, 3 V at 2.78–2.84 Å
V ×1 at 0.5422 0.5374 0.0842; neighbours 6 O at 2.00–2.05 Å, 3 V at 2.81–2.84 Å
O ×1 at 0.4914 0.4609 0.9174; neighbours 3 Al at 1.91–2.01 Å, 1 V at 2.03 Å
O ×1 at 0.9264 0.4661 0.9279; neighbours 2 Al at 1.84 Å, 1 V at 1.85 Å
O ×1 at 0.4794 0.9581 0.9173; neighbours 3 Al at 1.76–1.97 Å, 1 V at 2.19 Å
O ×1 at 0.9410 0.9592 0.9143; neighbours 3 Al at 1.79–1.93 Å, 1 V at 2.13 Å
O ×1 at 0.1466 0.1508 0.7558; neighbours 1 Al at 1.94 Å, 3 V at 1.94–2.05 Å
O ×1 at 0.1357 0.6214 0.7396; neighbours 2 Al at 1.89–1.96 Å, 2 V at 1.93–2.07 Å
O ×1 at 0.6104 0.1334 0.7650; neighbours 2 Al at 1.85–1.93 Å, 2 V at 1.98–2.15 Å
O ×1 at 0.6107 0.6483 0.7644; neighbours 2 Al at 1.83–1.91 Å, 2 V at 2.00–2.20 Å
O ×1 at 0.8069 0.7669 0.5735; neighbours 2 Al at 1.89–1.94 Å, 2 V at 1.93–2.03 Å
O ×1 at 0.2716 0.7966 0.5908; neighbours 2 V at 1.78–1.94 Å, 1 Al at 1.99 Å
O ×1 at 0.2718 0.3007 0.5939; neighbours 2 Al at 1.87–1.93 Å, 2 V at 2.04 Å
O ×1 at 0.8125 0.2843 0.5773; neighbours 1 Al at 1.88 Å, 2 V at 1.88 Å
O ×1 at 0.4645 0.9404 0.4014; neighbours 2 Al at 1.86–1.98 Å, 2 V at 2.00–2.06 Å
O ×1 at 0.4737 0.4401 0.4046; neighbours 3 V at 1.92–2.11 Å, 1 Al at 1.99 Å
O ×1 at 0.9606 0.4594 0.4301; neighbours 2 Al at 1.87–1.97 Å, 2 V at 2.00–2.09 Å
O ×1 at 0.9488 0.9567 0.4254; neighbours 3 V at 1.92–2.08 Å, 1 Al at 1.94 Å
O ×1 at 0.1301 0.1039 0.2528; neighbours 2 Al at 1.78–1.90 Å, 2 V at 2.05–2.10 Å
O ×1 at 0.6065 0.1089 0.2476; neighbours 2 Al at 1.77–1.93 Å, 2 V at 2.05–2.13 Å
O ×1 at 0.6046 0.6354 0.2523; neighbours 2 Al at 1.90–1.97 Å, 2 V at 2.01–2.05 Å
O ×1 at 0.1481 0.6212 0.2358; neighbours 1 Al at 1.84 Å, 2 V at 1.87–1.90 Å
O ×1 at 0.7845 0.7860 0.0766; neighbours 2 Al at 1.79–1.96 Å, 2 V at 2.01–2.04 Å
O ×1 at 0.7887 0.2793 0.0788; neighbours 2 Al at 1.80–1.97 Å, 2 V at 2.03–2.05 Å
O ×1 at 0.2955 0.7961 0.0867; neighbours 2 Al at 1.79–1.96 Å, 2 V at 2.04 Å
O ×1 at 0.2945 0.2846 0.0796; neighbours 1 Al at 1.79 Å, 3 V at 2.00–2.03 Å
Volume 49.1 Å³ per formula unit, formation energy -2.880 eV/atom

### Al2V2O7
Space group P1 (No. 1), 22 atoms in the conventional cell
Cell: a = 6.319 Å, b = 6.434 Å, c = 6.490 Å, α = 68.53 °, β = 65.76 °, γ = 68.36 °
Al ×1 at 0.7109 0.9829 0.7485; neighbours 6 O at 1.82–2.24 Å
Al ×1 at 0.6426 0.4999 0.1666; neighbours 5 O at 1.78–2.14 Å
Al ×1 at 0.6290 0.6151 0.6403; neighbours 6 O at 1.87–1.99 Å
Al ×1 at 0.1863 0.6526 0.5646; neighbours 5 O at 1.77–2.03 Å
V ×1 at 0.1067 0.6650 0.0984; neighbours 6 O at 1.67–2.31 Å
V ×1 at 0.0600 0.2704 0.5010; neighbours 6 O at 1.83–2.14 Å
V ×1 at 0.1470 0.1782 0.0090; neighbours 5 O at 1.72–1.93 Å
V ×1 at 0.5794 0.0621 0.2396; neighbours 6 O at 1.78–2.63 Å
O ×1 at 0.6873 0.6693 0.8734; neighbours 3 Al at 1.78–1.92 Å
O ×1 at 0.5027 0.6484 0.3962; neighbours 3 Al at 1.80–1.96 Å, 1 V at 2.63 Å
O ×1 at 0.5744 0.9549 0.5376; neighbours 1 V at 1.79 Å, 2 Al at 1.98 Å
O ×1 at 0.2084 0.8611 0.1248; neighbours 2 V at 1.70–1.85 Å
O ×1 at 0.3812 0.3684 0.2595; neighbours 1 Al at 1.91 Å, 3 V at 1.92–2.31 Å
O ×1 at 0.4680 0.0935 0.0015; neighbours 2 V at 1.87 Å, 1 Al at 1.88 Å
O ×1 at 0.9712 0.6105 0.4550; neighbours 2 Al at 1.91–1.99 Å, 2 V at 1.99–2.05 Å
O ×1 at 0.0268 0.9420 0.5736; neighbours 2 Al at 1.77–1.82 Å, 1 V at 2.06 Å
O ×1 at 0.9941 0.3903 0.1978; neighbours 3 V at 1.89–1.99 Å, 1 Al at 2.14 Å
O ×1 at 0.2938 0.6166 0.8212; neighbours 1 V at 1.77 Å, 2 Al at 1.95 Å
O ×1 at 0.8051 0.2154 0.1072; neighbours 2 V at 1.78–1.93 Å, 1 Al at 1.83 Å
O ×1 at 0.7396 0.2974 0.6624; neighbours 1 V at 1.83 Å, 2 Al at 1.87–1.95 Å
O ×1 at 0.1850 0.3155 0.7191; neighbours 2 V at 1.72–2.03 Å, 1 Al at 2.03 Å
O ×1 at 0.8502 0.8402 0.0526; neighbours 2 V at 1.67–2.05 Å, 1 Al at 2.24 Å
Volume 108.2 Å³ per formula unit, formation energy -2.725 eV/atom

### AlVW2O8
Space group P-1 (No. 2), 12 atoms in the conventional cell
Cell: a = 4.602 Å, b = 5.425 Å, c = 5.455 Å, α = 72.83 °, β = 89.29 °, γ = 72.13 °
Al ×1 at 0.0000 0.5000 0.5000; neighbours 6 O at 1.79–2.01 Å
V ×1 at 0.5000 0.5000 0.0000; neighbours 6 O at 1.88–2.16 Å
W ×2 at 0.7177 0.9890 0.8322; neighbours 6 O at 1.82–2.14 Å, 1 W at 2.70 Å
O ×2 at 0.8155 0.2437 0.5724; neighbours 1 Al at 1.79 Å, 1 W at 1.82 Å
O ×2 at 0.7238 0.6980 0.7166; neighbours 1 W at 1.86 Å, 1 Al at 2.01 Å, 1 V at 2.06 Å
O ×2 at 0.8276 0.1725 0.0747; neighbours 1 V at 1.88 Å, 2 W at 2.01 Å
O ×2 at 0.6935 0.7105 0.1983; neighbours 1 Al at 1.99 Å, 2 W at 2.05–2.14 Å, 1 V at 2.16 Å
Volume 123.4 Å³ per formula unit, formation energy -2.325 eV/atom